Relaxed crystal structures (calculated, machine-learned potential, ±3 kJ/mol per atom)

Y6O5F8
Space group C222 (No. 21), 38 atoms in the conventional cell
Cell: a = 5.435 Å, b = 17.189 Å, c = 5.444 Å
Y ×8 at 0.2680 0.9123 0.7133; neighbours 5 F at 2.16–2.99 Å, 3 O at 2.23–2.28 Å
Y ×4 at 0.7500 0.7500 0.7040; neighbours 4 F at 2.22–2.75 Å, 4 O at 2.23–2.33 Å
O ×4 at 0.5000 0.6606 0.5000; neighbours 4 Y at 2.25–2.33 Å
O ×4 at 0.0000 0.6704 0.5000; neighbours 4 Y at 2.23 Å
O ×2 at 0.0000 0.5000 0.5000; neighbours 4 Y at 2.28 Å
F ×4 at 0.5000 0.7091 0.0000; neighbours 4 Y at 2.22–2.99 Å
F ×2 at 0.0000 0.5000 0.0000; neighbours 4 Y at 2.51 Å
F ×4 at 0.0000 0.6476 0.0000; neighbours 4 Y at 2.25–2.75 Å
F ×4 at 0.5000 0.5683 0.0000; neighbours 2 Y at 2.16 Å
F ×2 at 0.5000 0.5000 0.5000; neighbours 4 Y at 2.40 Å
Volume 254.3 Å³ per formula unit, formation energy -7781 kJ/mol

Y7O6F9
Space group C2 (No. 5), 88 atoms in the conventional cell
Cell: a = 38.378 Å, b = 5.497 Å, c = 5.412 Å, β = 90.17 °
Y ×4 at 0.6063 0.2779 0.7984; neighbours 4 O at 2.19–2.30 Å, 4 F at 2.28–3.03 Å
Y ×4 at 0.6060 0.7738 0.2068; neighbours 4 O at 2.17–2.34 Å, 4 F at 2.27–3.01 Å
Y ×4 at 0.6770 0.2202 0.2113; neighbours 3 O at 2.19–2.31 Å, 5 F at 2.26–2.97 Å
Y ×4 at 0.6764 0.7458 0.7877; neighbours 3 O at 2.15–2.32 Å, 5 F at 2.26–3.01 Å
Y ×4 at 0.7496 0.2956 0.7761; neighbours 6 F at 2.21–2.41 Å, 2 O at 2.24–2.29 Å
Y ×4 at 0.5352 0.2471 0.2106; neighbours 4 O at 2.20–2.31 Å, 4 F at 2.30–2.69 Å
Y ×4 at 0.5352 0.7482 0.7902; neighbours 4 O at 2.20–2.30 Å, 4 F at 2.31–2.68 Å
O ×4 at 0.5715 0.0217 0.9841; neighbours 4 Y at 2.19–2.30 Å
O ×4 at 0.5717 0.5212 0.0183; neighbours 4 Y at 2.17–2.31 Å
O ×2 at 0.0000 0.9875 0.0000; neighbours 4 Y at 2.20–2.28 Å
O ×2 at 0.0000 0.4870 0.0000; neighbours 4 Y at 2.20–2.27 Å
O ×4 at 0.6430 0.9983 0.9754; neighbours 4 Y at 2.15–2.29 Å
O ×4 at 0.6451 0.4983 0.0315; neighbours 4 Y at 2.19–2.34 Å
O ×4 at 0.7160 0.0157 0.9608; neighbours 4 Y at 2.24–2.32 Å
F ×4 at 0.5659 0.4261 0.5280; neighbours 4 Y at 2.28–3.01 Å
F ×4 at 0.5660 0.9271 0.4735; neighbours 4 Y at 2.27–3.03 Å
F ×4 at 0.6326 0.1039 0.4580; neighbours 3 Y at 2.26–2.48 Å
F ×4 at 0.6308 0.6111 0.5554; neighbours 3 Y at 2.28–2.44 Å
F ×4 at 0.6949 0.3800 0.5911; neighbours 3 Y at 2.34–2.38 Å
F ×4 at 0.6943 0.8630 0.4077; neighbours 3 Y at 2.26–2.41 Å
F ×4 at 0.7502 0.1696 0.3874; neighbours 4 Y at 2.21–3.01 Å
F ×4 at 0.7144 0.5161 0.0467; neighbours 4 Y at 2.28–2.38 Å
F ×2 at 0.0000 0.5588 0.5000; neighbours 4 Y at 2.31–2.68 Å
F ×2 at 0.0000 0.0596 0.5000; neighbours 4 Y at 2.31–2.69 Å
Volume 285.5 Å³ per formula unit, formation energy -9132 kJ/mol

Y7O6F9
Space group Pc (No. 7), 44 atoms in the conventional cell
Cell: a = 13.330 Å, b = 6.974 Å, c = 6.185 Å, β = 99.93 °
Y ×2 at 0.9129 0.3873 0.7927; neighbours 5 O at 2.19–2.97 Å, 3 F at 2.28–2.41 Å
Y ×2 at 0.0640 0.1817 0.3032; neighbours 3 O at 2.19–2.32 Å, 5 F at 2.30–2.61 Å
Y ×2 at 0.6355 0.4036 0.5297; neighbours 4 F at 2.21–2.51 Å, 4 O at 2.28–2.36 Å
Y ×2 at 0.3741 0.3573 0.2772; neighbours 4 O at 2.19–2.29 Å, 2 F at 2.21–2.24 Å
Y ×2 at 0.4879 0.1501 0.9211; neighbours 7 F at 2.17–2.80 Å, 2 O at 2.38–2.49 Å
Y ×2 at 0.1705 0.3659 0.8416; neighbours 2 F at 2.26–2.35 Å, 5 O at 2.27–2.43 Å
Y ×2 at 0.7824 0.1598 0.1892; neighbours 2 O at 2.22 Å, 7 F at 2.23–2.85 Å
O ×2 at 0.5274 0.5863 0.6930; neighbours 4 Y at 2.23–2.49 Å
O ×2 at 0.9193 0.3258 0.1429; neighbours 4 Y at 2.19–2.25 Å
O ×2 at 0.2074 0.6633 0.7256; neighbours 4 Y at 2.19–2.35 Å
O ×2 at 0.7540 0.5414 0.7942; neighbours 4 Y at 2.23–2.38 Å
O ×2 at 0.3445 0.6434 0.4018; neighbours 4 Y at 2.20–2.38 Å
O ×2 at 0.0632 0.5543 0.9955; neighbours 5 Y at 2.19–2.97 Å
F ×2 at 0.9248 0.8342 0.0215; neighbours 3 Y at 2.31–2.55 Å
F ×2 at 0.0439 0.1539 0.9151; neighbours 4 Y at 2.35–2.47 Å
F ×2 at 0.8223 0.8780 0.3531; neighbours 3 Y at 2.23–2.28 Å
F ×2 at 0.7181 0.1313 0.5039; neighbours 3 Y at 2.21–2.42 Å
F ×2 at 0.1577 0.9046 0.1365; neighbours 3 Y at 2.26–2.61 Å
F ×2 at 0.5809 0.0399 0.2169; neighbours 3 Y at 2.17–2.85 Å
F ×2 at 0.3878 0.0494 0.1854; neighbours 3 Y at 2.24–2.39 Å
F ×2 at 0.4797 0.2314 0.5567; neighbours 4 Y at 2.21–2.80 Å
F ×2 at 0.6416 0.2744 0.9112; neighbours 4 Y at 2.23–2.51 Å
Volume 283.2 Å³ per formula unit, formation energy -8806 kJ/mol

YbOF
Space group P4/nmm (No. 129), 6 atoms in the conventional cell, origin choice 2
Cell: a = 3.767 Å, c = 5.355 Å
Yb ×2 at 0.2500 0.2500 0.7111; neighbours 4 O at 2.20 Å, 4 F at 2.44 Å
O ×2 at 0.7500 0.2500 0.5000; neighbours 4 Yb at 2.20 Å
F ×2 at 0.7500 0.2500 0.0000; neighbours 4 Yb at 2.44 Å
Volume 38.0 Å³ per formula unit, formation energy -1147 kJ/mol
Same arrangement of atoms: PuOF, YOF, ScOF, CeOF